BaLO3 (Pm-3m), L = Ge, Sn and Pb (calculated, machine-learned potential, ±0.03 eV/atom)

compound,a (Å),L–O distance (Å),formation energy (eV/atom)
BaGeO3,3.886,1.94,-2.463
BaSnO3,4.100,2.05,-2.595
BaPbO3,4.248,2.12,-1.947

* * *

Lowest-energy products of mixtures of solids, 0 K

3 BaO + Hf -> 2 Ba + BaHfO3
Formation energies (kJ/mol): BaO -552.8; Hf 0.0; Ba 0.0; BaHfO3 -1805.3.
ΔE = 2×(0.0) + 1×(-1805.3) − 3×(-552.8) − 1×(0.0) ≈ -147 ± 13 kJ/mol

MoF6 + CaF2: no products of lower energy found

RbCl + AcCl3: no products of lower energy found

HCl + PmCl3: no products of lower energy found

2 US3 + Tc -> TcS2 + 2 US2
Formation energies (kJ/mol): US3 -549.1; Tc 0.0; TcS2 -199.6; US2 -530.0.
ΔE = 1×(-199.6) + 2×(-530.0) − 2×(-549.1) − 1×(0.0) ≈ -161 ± 80 kJ/mol

Bi2Se3 + Lu2Se3: no products of lower energy found

2 TiI4 + Cd -> CdI2 + 2 TiI3
Formation energies (kJ/mol): TiI4 -387.9; Cd 0.0; CdI2 -205.5; TiI3 -360.6.
ΔE = 1×(-205.5) + 2×(-360.6) − 2×(-387.9) − 1×(0.0) ≈ -151 ± 20 kJ/mol

BeS + PtS2: no products of lower energy found

ErF3 + HoF3: no products of lower energy found

H2O + Bi2O3: no products of lower energy found